# Relaxed crystal structures (computed, machine-learned potential, ±3 kJ/mol per atom)

K2TlHgI6
Space group Fm-3m (No. 225), 40 atoms in the conventional cell
Cell: a = 11.903 Å
K ×8 at 0.7500 0.7500 0.2500; neighbours 12 I at 4.21 Å
Tl ×4 at 0.0000 0.0000 0.5000; neighbours 6 I at 3.02 Å
Hg ×4 at 0.5000 0.0000 0.5000; neighbours 6 I at 2.93 Å
I ×24 at 0.7539 0.0000 0.0000; neighbours 1 Hg at 2.93 Å, 1 Tl at 3.02 Å, 4 K at 4.21 Å
Volume 421.6 Å³ per formula unit, formation energy −760 kJ/mol

---

MgHg2I6O6
Space group P-1 (No. 2), 30 atoms in the conventional cell
Cell: a = 8.509 Å, b = 8.685 Å, c = 10.227 Å, α = 110.29 °, β = 92.63 °, γ = 101.66 °
Mg ×2 at 0.6012 0.7038 0.8426; neighbours 6 O at 1.99–2.35 Å
Hg ×2 at 0.0192 0.7938 0.0923; neighbours 1 O at 2.36 Å, 2 I at 2.67–2.79 Å
Hg ×2 at 0.4201 0.6418 0.4803; neighbours 2 O at 2.08–2.30 Å, 1 I at 2.66 Å
I ×2 at 0.2800 0.9003 0.5786; neighbours 1 Hg at 2.66 Å, 1 I at 3.14 Å
I ×2 at 0.8554 0.6422 0.2483; neighbours 1 Hg at 2.67 Å, 1 I at 3.01 Å
I ×2 at 0.7870 0.9033 0.6169; neighbours 1 O at 2.04 Å, 1 I at 3.14 Å
I ×2 at 0.9525 0.6012 0.7216; neighbours 1 O at 2.08 Å, 1 I at 3.01 Å
I ×2 at 0.5720 0.3121 0.8505; neighbours 2 O at 1.85–1.89 Å
I ×2 at 0.7293 0.0788 0.0343; neighbours 3 O at 1.84–2.34 Å, 1 Hg at 2.79 Å
O ×2 at 0.6721 0.5393 0.9139; neighbours 1 I at 1.85 Å, 1 Mg at 1.99 Å
O ×2 at 0.5827 0.9525 0.8766; neighbours 1 I at 1.84 Å, 1 Mg at 2.11 Å
O ×2 at 0.7895 0.8842 0.0378; neighbours 1 I at 1.87 Å, 1 Mg at 2.35 Å, 1 Hg at 2.36 Å
O ×2 at 0.4864 0.5476 0.6556; neighbours 1 Mg at 1.99 Å, 2 Hg at 2.08–2.30 Å
O ×2 at 0.8160 0.7811 0.7517; neighbours 2 I at 2.04–2.08 Å, 1 Mg at 2.18 Å
O ×2 at 0.4081 0.7160 0.9746; neighbours 2 I at 1.89–2.34 Å, 1 Mg at 2.17 Å
Volume 344.3 Å³ per formula unit, formation energy −680 kJ/mol

---

Hg2NI
Space group P6_3/mmc (No. 194), 16 atoms in the conventional cell
Cell: a = 6.669 Å, c = 11.165 Å
Hg ×2 at 0.6667 0.3333 0.7500; neighbours 2 N at 2.05 Å
Hg ×6 at 0.5000 0.0000 0.0000; neighbours 2 N at 2.06 Å, 2 I at 3.39 Å
I ×2 at 0.6667 0.3333 0.2500; neighbours 6 Hg at 3.39 Å
I ×2 at 0.0000 0.0000 0.7500
N ×4 at 0.6667 0.3333 0.5666; neighbours 4 Hg at 2.05–2.06 Å
Volume 107.5 Å³ per formula unit, formation energy 134 kJ/mol

---

HgNIO3
Space group Pnma (No. 62), 24 atoms in the conventional cell
Cell: a = 7.296 Å, b = 5.276 Å, c = 12.347 Å
Hg ×4 at 0.0886 0.2500 0.7773; neighbours 4 O at 2.57–2.64 Å, 2 I at 2.66 Å
I ×4 at 0.3856 0.2500 0.9027; neighbours 2 Hg at 2.66 Å
N ×4 at 0.9364 0.7500 0.8517; neighbours 3 O at 1.25 Å
O ×8 at 0.8706 0.9563 0.8829; neighbours 1 N at 1.25 Å, 1 Hg at 2.57 Å
O ×4 at 0.9291 0.2500 0.2123; neighbours 1 N at 1.26 Å, 2 Hg at 2.64 Å
Volume 118.8 Å³ per formula unit, formation energy −193 kJ/mol

---

HgNI3O
Space group Cc (No. 9), 24 atoms in the conventional cell
Cell: a = 11.994 Å, b = 7.885 Å, c = 8.205 Å, β = 94.14 °
Hg ×4 at 0.5942 0.1002 0.6594; neighbours 4 I at 2.71–2.88 Å
I ×4 at 0.4484 0.9281 0.8666; neighbours 2 Hg at 2.87 Å
I ×4 at 0.1242 0.9337 0.7309; neighbours 1 Hg at 2.71 Å
I ×4 at 0.7657 0.8717 0.6350; neighbours 1 Hg at 2.75 Å
N ×4 at 0.4297 0.6181 0.6117; neighbours 1 O at 1.11 Å
O ×4 at 0.4342 0.3317 0.9861; neighbours 1 N at 1.11 Å
Volume 193.5 Å³ per formula unit, formation energy −18 kJ/mol

---

NaHg2IO2
Space group P6_222 (No. 180), 18 atoms in the conventional cell
Cell: a = 6.637 Å, c = 10.000 Å
Na ×3 at 0.0000 0.0000 0.8333; neighbours 4 O at 2.39 Å, 4 I at 3.71 Å
Hg ×6 at 0.5000 0.0000 0.6690; neighbours 2 O at 2.02 Å, 3 I at 3.31 Å
I ×3 at 0.0000 0.5000 0.6667; neighbours 6 Hg at 3.31 Å, 4 Na at 3.71 Å
O ×6 at 0.7017 0.8509 0.6667; neighbours 2 Hg at 2.02 Å, 2 Na at 2.39 Å
Volume 127.2 Å³ per formula unit, formation energy −499 kJ/mol